## Lowest-energy products of mixtures of solids, 0 K (computed)

PrI3 + CaI2: no products of lower energy found
CrI3 + IrI3: no products of lower energy found
WCl6 + 3 Co ⟶ W + 3 CoCl2   -79 ± 5 kcal/mol
IrF3 + La ⟶ Ir + LaF3   -282 ± 2 kcal/mol


6 PrI3 + Ac -> AcI3 + 3 Pr2I5
Formation energies (kJ/mol): PrI3 -595.1; Ac 0.0; AcI3 -640.8; Pr2I5 -1080.9.
ΔE = 1×(-640.8) + 3×(-1080.9) − 6×(-595.1) − 1×(0.0) ≈ -313 ± 50 kJ/mol

ScI3 + TbI3: no products of lower energy found

IrCl3 + 3 Ag -> Ir + 3 AgCl
Formation energies (kJ/mol): IrCl3 -256.8710; Ag 0.0000; Ir 0.0000; AgCl -127.4552.
ΔE = 1×(0.0000) + 3×(-127.4552) − 1×(-256.8710) − 3×(0.0000) ≈ -125 ± 13 kJ/mol

TlBr + Pb: no products of lower energy found

Mg3N2 + CrN: no products of lower energy found

SbF3 + Y -> Sb + YF3
Formation energies (kJ/mol): SbF3 -933; Y 0; Sb 0; YF3 -1734.
ΔE = 1×(0) + 1×(-1734) − 1×(-933) − 1×(0) = -801 ± 10 kJ/mol

3 CeO2 + 4 Al -> CeAl2 + 2 CeAlO3
Formation energies (kJ/mol): CeO2 -1103.4; Al 0.0; CeAl2 -165.2; CeAlO3 -1801.1.
ΔE = 1×(-165.2) + 2×(-1801.1) − 3×(-1103.4) − 4×(0.0) ≈ -457 ± 20 kJ/mol

Tm2S3 + Al2S3: no products of lower energy found

2 ZrI4 + Cr -> CrI2 + 2 ZrI3
Formation energies (kJ/mol): ZrI4 -498.34; Cr 0.00; CrI2 -168.25; ZrI3 -422.93.
ΔE = 1×(-168.25) + 2×(-422.93) − 2×(-498.34) − 1×(0.00) ≈ -17 ± 20 kJ/mol

TmCl3 + AgCl: no products of lower energy found


## Polymorphs of PrIO9 (±1.7 kcal/mol)

a) Pnma, 159.7 Å³ per formula unit, energy above the lowest 2.5 kcal/mol; a = 9.763 Å, b = 7.092 Å, c = 9.225 Å
   Pr: 9 O at 2.42–2.72 Å
   I: 6 O at 1.75–1.99 Å
   O: 0 to 1 I at 1.75–1.99 Å, 0 to 2 Pr at 2.42–2.72 Å, 0 to 2 O at 1.26 Å
b) P2_1/c, 160.9 Å³ per formula unit, energy above the lowest 0.0 kcal/mol; a = 7.092 Å, b = 10.283 Å, c = 10.918 Å, β = 126.1 °
   Pr: 9 O at 2.35–2.92 Å
   I: 6 O at 1.81–1.93 Å
   O: 0 to 1 I at 1.81–1.93 Å, 0 to 2 Pr at 2.35–2.92 Å, 0 to 2 O at 1.26 Å


## Polymorphs of PrI3O9 (±8 kJ/mol)

A) P2_1/c, 197.0 Å³ per formula unit, relative energy 0.0 kJ/mol
   Pr: 9 O at 2.40–2.77 Å
   I: 3 to 4 O at 1.81–2.34 Å, 0 to 1 I at 3.31 Å
   O: 1 to 2 I at 1.81–2.34 Å, 0 to 2 Pr at 2.40–2.77 Å

B) Pc, 201.1 Å³ per formula unit, relative energy 59.3 kJ/mol
   Pr: 8 O at 2.37–2.73 Å
   I: 3 to 4 O at 1.80–2.44 Å
   O: 1 to 2 I at 1.80–2.44 Å, 0 to 1 Pr at 2.37–2.73 Å